Crystal structure (computed, ±5 kJ/mol per atom)

### Mg2PmSm
Space group Fm-3m (No. 225), 16 atoms in the conventional cell
Cell: a = 7.656 Å
Pm ×4 at 0.0000 0.5000 0.5000; neighbours 8 Mg at 3.32 Å, 6 Sm at 3.83 Å
Sm ×4 at 0.0000 0.0000 0.5000; neighbours 8 Mg at 3.32 Å, 6 Pm at 3.83 Å
Mg ×8 at 0.2500 0.7500 0.2500; neighbours 4 Sm at 3.32 Å, 4 Pm at 3.32 Å
Volume 112.2 Å³ per formula unit, formation energy -45 kJ/mol
Same arrangement of atoms: CaEuIn2, SrPmPt2, Mg2NdTm, NdEuAg2

* * *

Crystal structures (±0.03 eV/atom)

### Li2Bi3P9O28
Space group P-1 (No. 2), 42 atoms in the conventional cell
Cell: a = 6.912 Å, b = 9.619 Å, c = 9.830 Å, α = 114.13 °, β = 94.23 °, γ = 107.29 °
Li ×2 at 0.6158 0.2227 0.8866; neighbours 4 O at 1.92–2.18 Å
Bi ×1 at 0.0000 0.5000 0.5000; neighbours 6 O at 2.28–2.34 Å
Bi ×2 at 0.2087 0.2653 0.0304; neighbours 6 O at 2.14–2.61 Å
P ×2 at 0.2245 0.0365 0.2643; neighbours 4 O at 1.48–1.61 Å
P ×2 at 0.7205 0.5312 0.2007; neighbours 4 O at 1.49–1.61 Å
P ×2 at 0.8264 0.0593 0.3190; neighbours 4 O at 1.49–1.59 Å
P ×2 at 0.3962 0.6365 0.3305; neighbours 4 O at 1.48–1.58 Å
P ×1 at 0.5000 0.0000 0.5000; neighbours 6 O at 1.66–1.70 Å
O ×2 at 0.1747 0.8732 0.1281; neighbours 1 P at 1.51 Å, 1 Li at 1.92 Å, 1 Bi at 2.61 Å
O ×2 at 0.5549 0.3712 0.0774; neighbours 1 P at 1.54 Å, 1 Li at 2.00 Å, 1 Bi at 2.23 Å
O ×2 at 0.2726 0.5321 0.1674; neighbours 1 P at 1.51 Å, 1 Bi at 2.24 Å
O ×2 at 0.6868 0.9215 0.1681; neighbours 1 P at 1.52 Å, 1 Li at 2.02 Å, 1 Bi at 2.38 Å
O ×2 at 0.8013 0.6544 0.1422; neighbours 1 P at 1.50 Å, 1 Bi at 2.14 Å
O ×2 at 0.2712 0.1797 0.2327; neighbours 1 P at 1.48 Å, 1 Bi at 2.50 Å
O ×2 at 0.8876 0.2237 0.3242; neighbours 1 P at 1.49 Å, 1 Bi at 2.34 Å
O ×2 at 0.4285 0.8121 0.3487; neighbours 2 P at 1.57–1.70 Å, 1 Li at 2.18 Å
O ×2 at 0.8897 0.5018 0.2746; neighbours 1 P at 1.49 Å, 1 Bi at 2.30 Å
O ×2 at 0.4093 0.0678 0.3876; neighbours 2 P at 1.56–1.66 Å
O ×2 at 0.0324 0.0230 0.3472; neighbours 2 P at 1.59 Å
O ×2 at 0.6155 0.6163 0.3367; neighbours 2 P at 1.58–1.61 Å
O ×2 at 0.3172 0.6022 0.4534; neighbours 1 P at 1.48 Å, 1 Bi at 2.28 Å
O ×2 at 0.7362 0.0536 0.4581; neighbours 2 P at 1.56–1.69 Å
Volume 554.9 Å³ per formula unit, formation energy -2.230 eV/atom

### K2CoSe2O6
Space group C2/m (No. 12), 22 atoms in the conventional cell
Cell: a = 9.518 Å, b = 5.495 Å, c = 6.905 Å, β = 117.53 °
K ×4 at 0.1944 0.0000 0.5827; neighbours 9 O at 2.74–3.00 Å
Co ×2 at 0.0000 0.0000 0.0000; neighbours 6 O at 2.13 Å
Se ×4 at 0.8694 0.5000 0.1080; neighbours 3 O at 1.69 Å
O ×4 at 0.2529 0.5000 0.7759; neighbours 1 Se at 1.69 Å, 1 Co at 2.14 Å, 3 K at 2.74–2.99 Å
O ×8 at 0.9889 0.2579 0.2238; neighbours 1 Se at 1.69 Å, 1 Co at 2.13 Å, 3 K at 2.74–3.00 Å
Volume 160.1 Å³ per formula unit, formation energy -1.474 eV/atom

### PbReClO4
Space group Pmn2_1 (No. 31), 14 atoms in the conventional cell
Cell: a = 5.656 Å, b = 9.364 Å, c = 4.417 Å
Re ×2 at 0.0000 0.6314 0.2453; neighbours 5 O at 1.71–2.71 Å
Pb ×2 at 0.5000 0.8248 0.7234; neighbours 3 O at 2.49–2.66 Å, 4 Cl at 2.79–3.17 Å
Cl ×2 at 0.0000 0.9618 0.6650; neighbours 4 Pb at 2.79–3.17 Å
O ×4 at 0.2449 0.2777 0.6369; neighbours 1 Re at 1.74 Å, 1 Pb at 2.49 Å
O ×2 at 0.5000 0.5446 0.6290; neighbours 1 Re at 1.73 Å, 1 Pb at 2.66 Å
O ×2 at 0.0000 0.6301 0.6329; neighbours 2 Re at 1.71–2.71 Å
Volume 117.0 Å³ per formula unit, formation energy -1.505 eV/atom